Crystal structure (computed, machine-learned potential, ±0.7 kcal/mol per atom)

LiCr2O4
Space group Imma (No. 74), 28 atoms in the conventional cell
Cell: a = 5.718 Å, b = 5.819 Å, c = 8.037 Å
Li ×4 at 0.2500 0.7500 0.7500
Cr ×4 at 0.5000 0.2500 0.6292
Cr ×4 at 0.0000 0.5000 0.5000
O ×8 at 0.7641 0.7500 0.4996
O ×8 at 0.0000 0.0052 0.7445
Volume 66.9 Å³ per formula unit, formation energy -349 kcal/mol